Relaxed crystal structure (computed, ±0.03 eV/atom)

BaBi2B4O10
Space group P2_1/c (No. 14), 68 atoms in the conventional cell
Cell: a = 10.104 Å, b = 6.342 Å, c = 12.441 Å, β = 102.81 °
Ba ×4 at 0.3716 0.4063 0.6232; neighbours 12 O at 2.72–3.19 Å
Bi ×4 at 0.2266 0.8512 0.3732; neighbours 6 O at 2.13–2.90 Å
Bi ×4 at 0.0142 0.3224 0.3815; neighbours 7 O at 2.10–2.89 Å
B ×4 at 0.7151 0.0845 0.3266; neighbours 4 O at 1.45–1.50 Å
B ×4 at 0.8865 0.7945 0.3285; neighbours 4 O at 1.46–1.53 Å
B ×4 at 0.6968 0.8708 0.1586; neighbours 4 O at 1.44–1.49 Å
B ×4 at 0.4930 0.1093 0.3957; neighbours 3 O at 1.35–1.39 Å
O ×4 at 0.0041 0.0967 0.7111; neighbours 1 B at 1.48 Å, 3 Bi at 2.16–2.89 Å
O ×4 at 0.6256 0.3333 0.8988; neighbours 2 B at 1.38–1.50 Å, 1 Ba at 2.72 Å, 1 Bi at 2.90 Å
O ×4 at 0.7882 0.7884 0.7255; neighbours 2 B at 1.49–1.53 Å, 2 Bi at 2.58–2.73 Å, 1 Ba at 2.84 Å
O ×4 at 0.4098 0.2355 0.9250; neighbours 2 B at 1.39–1.48 Å, 2 Ba at 2.73–3.19 Å
O ×4 at 0.5561 0.4162 0.1362; neighbours 1 B at 1.35 Å, 1 Bi at 2.26 Å, 2 Ba at 2.75–3.13 Å
O ×4 at 0.0627 0.3774 0.5949; neighbours 1 B at 1.46 Å, 2 Bi at 2.10–2.61 Å, 1 Ba at 3.07 Å
O ×4 at 0.2133 0.7741 0.2043; neighbours 1 B at 1.50 Å, 2 Bi at 2.13–2.33 Å, 1 Ba at 2.90 Å
O ×4 at 0.1877 0.0641 0.6120; neighbours 2 B at 1.45–1.47 Å, 1 Ba at 2.84 Å
O ×4 at 0.2255 0.5048 0.4030; neighbours 1 B at 1.48 Å, 2 Bi at 2.23–2.39 Å, 1 Ba at 2.88 Å
O ×4 at 0.6301 0.9906 0.2296; neighbours 2 B at 1.44 Å, 2 Ba at 2.73–3.11 Å
Volume 194.3 Å³ per formula unit, formation energy -2.445 eV/atom